Crystal structures (computed, ±0.05 eV per atom)

### Na2BaSr
Space group P4/mmm (No. 123), 4 atoms in the conventional cell
Cell: a = 6.479 Å, c = 4.590 Å
Ba ×1 at 0.5000 0.5000 0.5000; neighbours 8 Na at 3.97 Å, 4 Sr at 4.58 Å, 2 Ba at 4.59 Å
Na ×2 at 0.0000 0.5000 0.0000; neighbours 4 Ba at 3.97 Å, 4 Sr at 3.97 Å
Sr ×1 at 0.0000 0.0000 0.5000; neighbours 8 Na at 3.97 Å, 4 Ba at 4.58 Å, 2 Sr at 4.59 Å
Volume 192.6 Å³ per formula unit, formation energy 0.04 eV per formula unit

### LiCo2P2O8
Space group Pc (No. 7), 26 atoms in the conventional cell
Cell: a = 8.316 Å, b = 5.064 Å, c = 9.929 Å, β = 125.94 °
Li ×2 at 0.4960 0.9015 0.5026; neighbours 4 O at 1.98–2.04 Å
Co ×2 at 0.5061 0.5400 0.2499; neighbours 4 O at 1.81–1.88 Å
Co ×2 at 0.0022 0.9048 0.7562; neighbours 4 O at 1.94–2.00 Å
P ×2 at 0.2503 0.0368 0.1300; neighbours 4 O at 1.50–1.57 Å
P ×2 at 0.7523 0.3991 0.6210; neighbours 4 O at 1.50–1.57 Å
O ×2 at 0.2987 0.3250 0.1919; neighbours 1 P at 1.54 Å, 1 Co at 1.82 Å
O ×2 at 0.7485 0.1056 0.6561; neighbours 1 P at 1.53 Å, 1 Co at 2.00 Å, 1 Li at 2.01 Å
O ×2 at 0.4294 0.8723 0.2744; neighbours 1 P at 1.57 Å, 1 Co at 1.87 Å, 1 Li at 2.00 Å
O ×2 at 0.5665 0.4706 0.0986; neighbours 1 P at 1.57 Å, 1 Co at 1.88 Å, 1 Li at 2.04 Å
O ×2 at 0.9412 0.5344 0.7564; neighbours 1 P at 1.50 Å, 1 Co at 1.94 Å
O ×2 at 0.2493 0.9949 0.9768; neighbours 1 P at 1.53 Å, 1 Li at 1.98 Å, 1 Co at 1.99 Å
O ×2 at 0.7199 0.4358 0.4522; neighbours 1 P at 1.54 Å, 1 Co at 1.81 Å
O ×2 at 0.0571 0.0361 0.6011; neighbours 1 P at 1.50 Å, 1 Co at 1.96 Å
Volume 169.3 Å³ per formula unit, formation energy -27.12 eV per formula unit

### BeZrO3
Space group P1 (No. 1), 5 atoms in the conventional cell
Cell: a = 3.230 Å, b = 4.082 Å, c = 4.861 Å, α = 67.23 °, β = 84.82 °, γ = 88.20 °
Zr ×1 at 0.0009 0.8616 0.7955; neighbours 6 O at 2.05–2.19 Å
Be ×1 at 0.4306 0.4484 0.4290; neighbours 3 O at 1.54–1.60 Å
O ×1 at 0.0532 0.4365 0.6696; neighbours 1 Be at 1.60 Å, 2 Zr at 2.05–2.19 Å
O ×1 at 0.5421 0.0481 0.5084; neighbours 1 Be at 1.56 Å, 2 Zr at 2.05–2.10 Å
O ×1 at 0.4732 0.7054 0.0975; neighbours 1 Be at 1.54 Å, 2 Zr at 2.09–2.12 Å
Volume 58.8 Å³ per formula unit, formation energy -16.33 eV per formula unit